# Relaxed crystal structures (computed, machine-learned potential, ±5 kJ/mol per atom)

EuGe2
Space group C2/m (No. 12), 6 atoms in the conventional cell
Cell: a = 8.077 Å, b = 4.068 Å, c = 4.337 Å, β = 90.21 °
Eu ×2 at 0.0000 0.0000 0.5000; neighbours 12 Ge at 3.24–3.51 Å, 8 Eu at 4.07–4.52 Å
Ge ×4 at 0.1615 0.5000 0.0046; neighbours 3 Ge at 2.49–2.61 Å, 6 Eu at 3.24–3.51 Å
Volume 71.3 Å³ per formula unit, formation energy -150 kJ/mol

Ta
Space group Im-3m (No. 229), 2 atoms in the conventional cell
Cell: a = 3.302 Å
Ta ×2 at 0.0000 0.0000 0.0000; neighbours 14 Ta at 2.86–3.30 Å
Volume 18.0 Å³ per formula unit, formation energy 0 kJ/mol

CaPdIn4
Space group Cmcm (No. 63), 24 atoms in the conventional cell
Cell: a = 4.429 Å, b = 16.543 Å, c = 7.459 Å
Ca ×4 at 0.5000 0.8724 0.2500; neighbours 13 In at 3.20–3.87 Å, 2 Pd at 3.27 Å
In ×8 at 0.5000 0.6823 0.4503; neighbours 3 Pd at 2.69–2.77 Å, 6 In at 2.99–3.30 Å, 3 Ca at 3.27–3.48 Å
In ×4 at 0.0000 0.5655 0.2500; neighbours 1 Pd at 2.67 Å, 8 In at 3.09–3.30 Å, 3 Ca at 3.20–3.87 Å
In ×4 at 0.0000 0.0000 0.5000; neighbours 6 In at 3.04–3.09 Å, 4 Ca at 3.58 Å
Pd ×4 at 0.0000 0.7269 0.2500; neighbours 7 In at 2.67–2.77 Å, 2 Ca at 3.27 Å
Volume 136.6 Å³ per formula unit, formation energy -297 kJ/mol

Ba2ZnPuO6
Space group Fm-3m (No. 225), 40 atoms in the conventional cell
Cell: a = 8.313 Å
Ba ×8 at 0.7500 0.7500 0.7500; neighbours 12 O at 2.94 Å
Pu ×4 at 0.0000 0.0000 0.0000; neighbours 6 O at 2.05 Å
Zn ×4 at 0.0000 0.0000 0.5000; neighbours 6 O at 2.11 Å
O ×24 at 0.7537 0.5000 0.5000; neighbours 1 Pu at 2.05 Å, 1 Zn at 2.11 Å, 4 Ba at 2.94 Å
Volume 143.6 Å³ per formula unit, formation energy -2753 kJ/mol